# Relaxed crystal structures (computed, ±5 kJ/mol per atom)

### MgHo2Se4
Space group Pnma (No. 62), 28 atoms in the conventional cell
Cell: a = 13.950 Å, b = 8.143 Å, c = 6.740 Å
Ho ×4 at 0.5000 0.0000 0.5000
Ho ×4 at 0.7319 0.7500 0.9929
Mg ×4 at 0.5962 0.2500 0.9145
Se ×8 at 0.6715 0.0054 0.7317
Se ×4 at 0.5719 0.7500 0.2467
Se ×4 at 0.5902 0.2500 0.2848
Volume 191.4 Å³ per formula unit, formation energy −1325 kJ/mol

---

### Cs2PtAs2
Space group Cmcm (No. 63), 20 atoms in the conventional cell
Cell: a = 6.846 Å, b = 14.963 Å, c = 6.323 Å
Cs ×4 at 0.5000 0.2068 0.2500
Cs ×4 at 0.0000 0.0871 0.2500
As ×8 at 0.8230 0.3989 0.2500
Pt ×4 at 0.0000 0.5000 0.0000
Volume 161.9 Å³ per formula unit, formation energy −279 kJ/mol